Relaxed crystal structures (computed, from a machine-learned potential, ±0.05 eV/atom)

LiCu2P3O10
Space group P2_1/m (No. 11), 32 atoms in the conventional cell
Cell: a = 4.621 Å, b = 8.198 Å, c = 9.188 Å, β = 102.70 °
Li ×2 at 0.5000 0.0000 0.5000; neighbours 4 O at 1.91–2.14 Å
Cu ×4 at 0.4538 0.4353 0.1690; neighbours 5 O at 1.92–2.29 Å
P ×2 at 0.9103 0.2500 0.9545; neighbours 4 O at 1.50–1.60 Å
P ×2 at 0.1708 0.2500 0.6772; neighbours 4 O at 1.50–1.58 Å
P ×2 at 0.0228 0.2500 0.3608; neighbours 4 O at 1.50–1.64 Å
O ×4 at 0.8078 0.9037 0.6485; neighbours 1 P at 1.50 Å, 1 Li at 1.91 Å, 1 Cu at 2.29 Å
O ×2 at 0.9330 0.2500 0.5240; neighbours 2 P at 1.58–1.64 Å
O ×4 at 0.7412 0.4036 0.9701; neighbours 1 P at 1.50 Å, 1 Cu at 1.92 Å
O ×4 at 0.6518 0.5961 0.3141; neighbours 1 P at 1.50 Å, 1 Cu at 1.95 Å, 1 Li at 2.14 Å
O ×2 at 0.2171 0.2500 0.0596; neighbours 1 P at 1.53 Å, 2 Cu at 2.01 Å
O ×2 at 0.7125 0.2500 0.2566; neighbours 1 P at 1.54 Å, 2 Cu at 1.99 Å
O ×2 at 0.0397 0.7500 0.2122; neighbours 2 P at 1.55–1.60 Å
Volume 169.8 Å³ per formula unit, formation energy -2.144 eV/atom

YNi
Space group Pnma (No. 62), 8 atoms in the conventional cell
Cell: a = 7.070 Å, b = 4.142 Å, c = 5.475 Å
Y ×4 at 0.3199 0.2500 0.8669; neighbours 7 Ni at 2.88–2.97 Å, 10 Y at 3.57–4.14 Å
Ni ×4 at 0.4642 0.2500 0.3755; neighbours 2 Ni at 2.53 Å, 7 Y at 2.88–2.97 Å
Volume 40.1 Å³ per formula unit, formation energy -0.425 eV/atom

Y2Cu3Sn3
Space group Cmmm (No. 65), 16 atoms in the conventional cell
Cell: a = 4.900 Å, b = 4.929 Å, c = 13.457 Å
Y ×4 at 0.5000 0.5000 0.2624; neighbours 5 Cu at 3.02–3.53 Å, 5 Sn at 3.20–3.22 Å, 4 Y at 3.48 Å
Cu ×4 at 0.5000 0.0000 0.6065; neighbours 4 Sn at 2.84 Å, 1 Cu at 2.87 Å, 4 Y at 3.02 Å
Cu ×2 at 0.5000 0.5000 0.0000; neighbours 8 Sn at 2.85 Å, 2 Y at 3.53 Å
Sn ×4 at 0.0000 0.5000 0.8915; neighbours 4 Cu at 2.85 Å, 1 Sn at 2.92 Å, 4 Y at 3.21 Å
Sn ×2 at 0.5000 0.5000 0.5000; neighbours 8 Cu at 2.84 Å, 2 Y at 3.20 Å
Volume 162.5 Å³ per formula unit, formation energy -0.213 eV/atom